Crystal structure (computed, ±1.2 kcal/mol per atom)

### MnHC5O5
Space group C2/c (No. 15), 96 atoms in the conventional cell
Cell: a = 11.956 Å, b = 6.154 Å, c = 19.000 Å, β = 91.34 °
Mn ×8 at 0.5774 0.2434 0.6259
H ×8 at 0.5374 0.3485 0.6962
C ×8 at 0.6231 0.1180 0.5433
C ×8 at 0.9557 0.8857 0.5863
C ×8 at 0.6903 0.1276 0.6831
C ×8 at 0.9854 0.5202 0.6535
C ×8 at 0.6570 0.4997 0.6204
O ×8 at 0.6486 0.0388 0.4916
O ×8 at 0.8811 0.9793 0.5632
O ×8 at 0.7570 0.0581 0.7204
O ×8 at 0.9283 0.3862 0.6734
O ×8 at 0.7023 0.6626 0.6197
Volume 174.7 Å³ per formula unit, formation energy -204 kcal/mol